Relaxed crystal structure (computed, ±0.03 eV/atom)

### Na9ZrP4ClO16
Space group P1 (No. 1), 31 atoms in the conventional cell
Cell: a = 5.350 Å, b = 8.983 Å, c = 9.095 Å, α = 111.10 °, β = 91.73 °, γ = 90.56 °
Na ×1 at 0.5317 0.6419 0.4067; neighbours 4 O at 2.23–2.34 Å, 2 Cl at 3.06–3.26 Å
Na ×1 at 0.4349 0.9797 0.3696; neighbours 5 O at 2.28–2.61 Å
Na ×1 at 0.4668 0.5555 0.0216; neighbours 5 O at 2.29–2.79 Å
Na ×1 at 0.0581 0.8343 0.5704; neighbours 6 O at 2.32–2.99 Å, 1 Cl at 2.80 Å
Na ×1 at 0.4573 0.3584 0.5949; neighbours 5 O at 2.21–2.95 Å, 1 Cl at 3.01 Å
Na ×1 at 0.9300 0.1825 0.4095; neighbours 5 O at 2.34–2.81 Å, 1 Cl at 2.74 Å
Na ×1 at 0.9518 0.5615 0.8192; neighbours 5 O at 2.31–2.74 Å, 1 Cl at 2.86 Å
Na ×1 at 0.0428 0.4332 0.1486; neighbours 7 O at 2.38–3.05 Å, 1 Cl at 2.97 Å
Na ×1 at 0.5327 0.0960 0.7787; neighbours 8 O at 2.36–2.93 Å
Zr ×1 at 0.0072 0.0011 0.9974; neighbours 6 O at 2.04–2.10 Å
P ×1 at 0.5286 0.2465 0.1829; neighbours 4 O at 1.51–1.57 Å
P ×1 at 0.9695 0.7866 0.2348; neighbours 4 O at 1.52–1.59 Å
P ×1 at 0.4774 0.7679 0.7997; neighbours 4 O at 1.51–1.57 Å
P ×1 at 0.0418 0.2069 0.7349; neighbours 4 O at 1.52–1.58 Å
Cl ×1 at 0.0121 0.5041 0.4922; neighbours 7 Na at 2.74–3.26 Å
O ×1 at 0.7860 0.8372 0.3682; neighbours 1 P at 1.52 Å, 3 Na at 2.28–2.34 Å
O ×1 at 0.7952 0.2010 0.1158; neighbours 1 P at 1.57 Å, 1 Zr at 2.10 Å, 2 Na at 2.38–2.81 Å
O ×1 at 0.5167 0.2145 0.3352; neighbours 1 P at 1.52 Å, 3 Na at 2.28–2.34 Å
O ×1 at 0.0243 0.9426 0.1960; neighbours 1 P at 1.59 Å, 1 Zr at 2.05 Å, 2 Na at 2.39–2.61 Å
O ×1 at 0.2164 0.8048 0.8768; neighbours 1 P at 1.57 Å, 1 Zr at 2.07 Å, 2 Na at 2.47–2.99 Å
O ×1 at 0.6787 0.8778 0.9168; neighbours 1 P at 1.56 Å, 1 Zr at 2.04 Å, 1 Na at 2.79 Å
O ×1 at 0.2198 0.7412 0.2903; neighbours 1 P at 1.53 Å, 5 Na at 2.29–2.79 Å
O ×1 at 0.8695 0.6511 0.0888; neighbours 1 P at 1.52 Å, 3 Na at 2.29–2.40 Å
O ×1 at 0.5327 0.5970 0.7768; neighbours 1 P at 1.51 Å, 3 Na at 2.21–2.42 Å
O ×1 at 0.4701 0.8126 0.6542; neighbours 1 P at 1.51 Å, 3 Na at 2.26–2.40 Å
O ×1 at 0.7903 0.2504 0.6805; neighbours 1 P at 1.52 Å, 4 Na at 2.28–2.74 Å
O ×1 at 0.2131 0.1346 0.5952; neighbours 1 P at 1.54 Å, 5 Na at 2.38–2.74 Å
O ×1 at 0.1712 0.3482 0.8633; neighbours 1 P at 1.52 Å, 5 Na at 2.40–2.95 Å
O ×1 at 0.3336 0.1371 0.0600; neighbours 1 P at 1.56 Å, 1 Zr at 2.06 Å, 2 Na at 2.70–2.96 Å
O ×1 at 0.9892 0.0684 0.7992; neighbours 1 P at 1.58 Å, 1 Zr at 2.10 Å, 3 Na at 2.41–2.93 Å
O ×1 at 0.4833 0.4166 0.1968; neighbours 1 P at 1.51 Å, 4 Na at 2.23–3.05 Å
Volume 407.5 Å³ per formula unit, formation energy -2.644 eV/atom